Crystal structures (calculated, machine-learned potential, ±5 kJ/mol per atom)

### YbHfIr2
Space group I4/mmm (No. 139), 8 atoms in the conventional cell
Cell: a = 4.525 Å, c = 6.945 Å
Yb ×2 at 0.0000 0.0000 0.5000; neighbours 8 Ir at 2.85 Å, 6 Hf at 3.20–3.47 Å, 4 Yb at 4.52 Å
Hf ×2 at 0.0000 0.0000 0.0000; neighbours 8 Ir at 2.85 Å, 6 Yb at 3.20–3.47 Å
Ir ×4 at 0.5000 0.0000 0.7500; neighbours 4 Yb at 2.85 Å, 4 Hf at 2.85 Å, 6 Ir at 3.20–3.47 Å
Volume 71.1 Å³ per formula unit, formation energy -273 kJ/mol
Same arrangement of atoms: ErHfIr2, ZrRh2Ga

### BaTiO3
Space group P4/mmm (No. 123), 5 atoms in the conventional cell
Cell: a = 4.096 Å, c = 4.897 Å
Ba ×1 at 0.0000 0.0000 0.0000; neighbours 10 O at 2.45–3.19 Å
Ti ×1 at 0.5000 0.5000 0.5000; neighbours 4 O at 2.05 Å
O ×2 at 0.0000 0.5000 0.5000; neighbours 2 Ti at 2.05 Å, 4 Ba at 3.19 Å
O ×1 at 0.0000 0.0000 0.5000; neighbours 2 Ba at 2.45 Å
Volume 82.2 Å³ per formula unit, formation energy -692 kJ/mol

### ZnS
Space group P1 (No. 1), 100 atoms in the conventional cell
Cell: a = 12.134 Å, b = 13.231 Å, c = 13.378 Å, α = 96.58 °, β = 91.52 °, γ = 98.65 °
Zn: neighbours 0 to 5 S at 2.22–2.73 Å, 0 to 2 Zn at 2.33–2.48 Å
S: neighbours 0 to 2 S at 2.07–2.12 Å, 0 to 5 Zn at 2.22–2.73 Å
Volume 42.1 Å³ per formula unit, formation energy -111 kJ/mol

### Ca3CoScO6
Space group R-3c (No. 167), 66 atoms in the conventional cell
Cell: a = 9.124 Å, c = 10.489 Å
Ca ×18 at 0.0000 0.3693 0.2500; neighbours 8 O at 2.36–2.56 Å
Sc ×6 at 0.6667 0.3333 0.0833; neighbours 6 O at 2.11 Å
Co ×6 at 0.6667 0.3333 0.3333; neighbours 6 O at 1.93 Å
O ×36 at 0.1789 0.6908 0.2787; neighbours 1 Co at 1.93 Å, 1 Sc at 2.11 Å, 4 Ca at 2.36–2.56 Å
Volume 126.0 Å³ per formula unit, formation energy -3221 kJ/mol
Same arrangement of atoms: Sr3SmRhO6, Sr3ScRhO6, LiSr3RuO6, NaBa3BiO6

### Li3Mn3TiO8
Space group Cc (No. 9), 60 atoms in the conventional cell
Cell: a = 5.924 Å, b = 9.867 Å, c = 9.512 Å, β = 94.48 °
Li ×4 at 0.7658 0.5960 0.4496; neighbours 6 O at 1.95–2.19 Å
Li ×4 at 0.2418 0.5894 0.4371; neighbours 6 O at 1.95–2.29 Å
Li ×4 at 0.9998 0.8305 0.4424; neighbours 6 O at 1.96–2.28 Å
Ti ×4 at 0.9865 0.6591 0.9972; neighbours 6 O at 1.86–2.22 Å
Mn ×4 at 0.7547 0.5850 0.7198; neighbours 6 O at 1.89–2.21 Å
Mn ×4 at 0.2442 0.5874 0.7123; neighbours 6 O at 1.91–2.26 Å
Mn ×4 at 0.9966 0.8342 0.7133; neighbours 6 O at 1.90–2.25 Å
O ×4 at 0.4802 0.4949 0.8239; neighbours 3 Mn at 1.91–2.16 Å, 3 Li at 2.02–2.19 Å
O ×4 at 0.7653 0.5705 0.0917; neighbours 1 Ti at 1.86 Å, 2 Mn at 1.96–2.25 Å, 2 Li at 2.13–2.26 Å
O ×4 at 0.9816 0.5112 0.8489; neighbours 2 Mn at 1.89–2.23 Å, 2 Li at 1.96 Å, 1 Ti at 2.03 Å
O ×4 at 0.7660 0.7322 0.8511; neighbours 2 Mn at 1.91–2.21 Å, 2 Li at 1.95 Å, 1 Ti at 1.97 Å
O ×4 at 0.0142 0.6786 0.5963; neighbours 3 Mn at 1.90–2.21 Å, 3 Li at 2.09–2.28 Å
O ×4 at 0.2604 0.5731 0.0895; neighbours 2 Mn at 1.97 Å, 1 Ti at 1.98 Å, 2 Li at 2.16–2.28 Å
O ×4 at 0.2153 0.7376 0.8416; neighbours 2 Mn at 1.94–1.96 Å, 2 Li at 1.95–1.99 Å, 1 Ti at 2.22 Å
O ×4 at 0.0241 0.1738 0.5903; neighbours 1 Ti at 1.88 Å, 2 Mn at 1.97–2.26 Å, 2 Li at 2.18–2.29 Å
Volume 138.6 Å³ per formula unit, formation energy -3433 kJ/mol

### LiMn2B2O6
Space group Pc (No. 7), 44 atoms in the conventional cell
Cell: a = 5.233 Å, b = 8.919 Å, c = 10.057 Å, β = 91.83 °
Li ×2 at 0.8648 0.4974 0.9149; neighbours 4 O at 1.88–2.07 Å
Li ×2 at 0.6315 0.0182 0.6652; neighbours 4 O at 1.89–2.10 Å
Mn ×2 at 0.3497 0.3082 0.8760; neighbours 5 O at 1.89–2.01 Å
Mn ×2 at 0.6527 0.3530 0.6253; neighbours 5 O at 2.03–2.19 Å
Mn ×2 at 0.1436 0.1937 0.1304; neighbours 5 O at 1.90–2.02 Å
Mn ×2 at 0.8447 0.1545 0.3862; neighbours 5 O at 2.03–2.25 Å
B ×2 at 0.3415 0.3511 0.3686; neighbours 3 O at 1.34–1.41 Å
B ×2 at 0.1538 0.1505 0.6379; neighbours 3 O at 1.34–1.42 Å
B ×2 at 0.6798 0.3132 0.1186; neighbours 3 O at 1.33–1.40 Å
B ×2 at 0.8233 0.1852 0.8753; neighbours 3 O at 1.32–1.40 Å
O ×2 at 0.2135 0.4809 0.3803; neighbours 1 B at 1.34 Å, 1 Li at 1.88 Å, 1 Mn at 2.01 Å
O ×2 at 0.2876 0.2757 0.6919; neighbours 1 B at 1.42 Å, 2 Mn at 1.89–2.16 Å
O ×2 at 0.4286 0.3040 0.0681; neighbours 1 B at 1.40 Å, 2 Mn at 1.91–1.96 Å
O ×2 at 0.8130 0.4401 0.1121; neighbours 1 B at 1.33 Å, 1 Mn at 2.03 Å, 1 Li at 2.07 Å
O ×2 at 0.5943 0.3355 0.4124; neighbours 1 B at 1.39 Å, 1 Li at 2.06 Å, 2 Mn at 2.10–2.16 Å
O ×2 at 0.0649 0.1965 0.9374; neighbours 1 B at 1.40 Å, 2 Mn at 1.91–1.97 Å
O ×2 at 0.2127 0.2246 0.3145; neighbours 1 B at 1.41 Å, 2 Mn at 1.90–2.17 Å
O ×2 at 0.7076 0.3221 0.8407; neighbours 1 B at 1.40 Å, 1 Li at 1.91 Å, 2 Mn at 1.92–2.19 Å
O ×2 at 0.2764 0.0193 0.6274; neighbours 1 B at 1.34 Å, 1 Li at 1.89 Å, 1 Mn at 2.02 Å
O ×2 at 0.7867 0.1792 0.1646; neighbours 1 B at 1.39 Å, 2 Mn at 1.91–2.25 Å, 1 Li at 1.94 Å
O ×2 at 0.9015 0.1707 0.5948; neighbours 1 B at 1.39 Å, 1 Li at 2.10 Å, 2 Mn at 2.11 Å
O ×2 at 0.7070 0.0552 0.8533; neighbours 1 B at 1.32 Å, 1 Li at 1.95 Å, 1 Mn at 2.03 Å
Volume 117.3 Å³ per formula unit, formation energy -2522 kJ/mol